# Relaxed crystal structure (computed, ±5 kJ/mol per atom)

### Zr2FeRu5B2
Space group P4/mbm (No. 127), 20 atoms in the conventional cell
Cell: a = 9.265 Å, c = 3.049 Å
Zr ×4; neighbours 3 B at 2.62–2.82 Å, 10 Ru at 2.77–2.93 Å, 2 Zr at 3.05 Å, 2 Fe at 3.42 Å
Fe ×2; neighbours 8 Ru at 2.58 Å, 2 Fe at 3.05 Å, 4 Zr at 3.42 Å
B ×4; neighbours 6 Ru at 2.20–2.22 Å, 3 Zr at 2.62–2.82 Å
Ru ×8; neighbours 2 B at 2.20 Å, 2 Fe at 2.58 Å, 6 Ru at 2.73–3.05 Å, 4 Zr at 2.82–2.93 Å
Ru ×2; neighbours 4 B at 2.22 Å, 6 Ru at 2.73–3.05 Å, 4 Zr at 2.77 Å
Volume 130.9 Å³ per formula unit, formation energy -506 kJ/mol
Same arrangement of atoms: Sc2VIr5B2, Sc2MnIr5B2, Sc2Ir5GaB2, Sc2FeRh5B2